Crystal structures (calculated, machine-learned potential, ±0.05 eV/atom)

MgCe2
Space group C2/c (No. 15), 12 atoms in the conventional cell
Cell: a = 10.394 Å, b = 6.134 Å, c = 6.587 Å, β = 122.13 °
Ce ×8 at 0.3297 0.9092 0.7508; neighbours 11 Ce at 3.41–5.03 Å, 5 Mg at 3.42–3.58 Å
Mg ×4 at 0.5000 0.5832 0.2500; neighbours 10 Ce at 3.42–3.58 Å, 2 Mg at 3.45 Å
Volume 88.9 Å³ per formula unit, formation energy −0.011 eV/atom

MgCe
Space group Amm2 (No. 38), 12 atoms in the conventional cell
Cell: a = 5.479 Å, b = 3.486 Å, c = 17.649 Å
Ce ×2 at 0.0000 0.5000 0.8228; neighbours 12 Ce at 3.33–5.04 Å, 4 Mg at 3.48–3.59 Å
Ce ×2 at 0.5000 0.5000 0.9580; neighbours 6 Mg at 3.33 Å, 10 Ce at 3.49–5.04 Å
Ce ×2 at 0.5000 0.0000 0.7813; neighbours 8 Ce at 3.33–3.57 Å, 4 Mg at 3.35–3.57 Å
Mg ×2 at 0.0000 0.5000 0.5005; neighbours 6 Mg at 3.19–3.49 Å, 6 Ce at 3.33–3.59 Å
Mg ×2 at 0.0000 0.0000 0.6520; neighbours 8 Mg at 3.19–3.49 Å, 4 Ce at 3.48–3.57 Å
Mg ×2 at 0.5000 0.5000 0.6190; neighbours 8 Mg at 3.30–3.49 Å, 4 Ce at 3.33–3.35 Å
Volume 56.2 Å³ per formula unit, formation energy −0.009 eV/atom

MgCe
Space group Amm2 (No. 38), 12 atoms in the conventional cell
Cell: a = 5.514 Å, b = 10.202 Å, c = 6.155 Å
Ce ×4 at 0.0000 0.3218 0.6399; neighbours 7 Mg at 3.29–3.70 Å, 7 Ce at 3.41–4.60 Å
Ce ×2 at 0.5000 0.0000 0.3709; neighbours 8 Mg at 3.29–3.64 Å, 8 Ce at 3.60–4.60 Å
Mg ×2 at 0.0000 0.0000 0.6630; neighbours 8 Ce at 3.29–3.70 Å, 4 Mg at 3.39 Å
Mg ×4 at 0.5000 0.6605 0.3432; neighbours 3 Mg at 3.27–3.39 Å, 7 Ce at 3.31–3.64 Å
Volume 57.7 Å³ per formula unit, formation energy 0.002 eV/atom

MgCe2
Space group P4_2/mnm (No. 136), 6 atoms in the conventional cell
Cell: a = 6.353 Å, c = 5.594 Å
Ce ×4 at 0.3353 0.3353 0.0000; neighbours 11 Ce at 2.96–4.75 Å, 3 Mg at 3.01–3.16 Å
Mg ×2 at 0.0000 0.0000 0.0000; neighbours 6 Ce at 3.01–3.16 Å
Volume 112.9 Å³ per formula unit, formation energy 0.581 eV/atom

Mg3Ce
Space group P-6m2 (No. 187), 4 atoms in the conventional cell
Cell: a = 3.205 Å, c = 11.053 Å
Ce ×1 at 0.6667 0.3333 0.5000; neighbours 6 Ce at 3.21 Å, 6 Mg at 3.46 Å
Mg ×1 at 0.6667 0.3333 0.0000; neighbours 12 Mg at 3.19 Å
Mg ×2 at 0.3333 0.6667 0.7646; neighbours 9 Mg at 3.19 Å, 3 Ce at 3.46 Å
Volume 98.3 Å³ per formula unit, formation energy −0.046 eV/atom

Mg15Ce
Space group P-6m2 (No. 187), 16 atoms in the conventional cell
Cell: a = 6.542 Å, c = 10.325 Å
Ce ×1 at 0.0000 0.0000 0.0000; neighbours 12 Mg at 3.25–3.27 Å
Mg ×1 at 0.0000 0.0000 0.5000; neighbours 12 Mg at 3.15–3.27 Å
Mg ×3 at 0.0165 0.5083 0.0000; neighbours 10 Mg at 3.11–3.43 Å, 2 Ce at 3.27 Å
Mg ×3 at 0.9966 0.4983 0.5000; neighbours 12 Mg at 3.16–3.30 Å
Mg ×6 at 0.1672 0.8328 0.2556; neighbours 11 Mg at 3.15–3.28 Å, 1 Ce at 3.25 Å
Mg ×2 at 0.6667 0.3333 0.2385; neighbours 12 Mg at 3.16–3.28 Å
Volume 382.7 Å³ per formula unit, formation energy 0.008 eV/atom

MgCe3
Space group P6_3/mmc (No. 194), 8 atoms in the conventional cell
Cell: a = 7.124 Å, c = 5.641 Å
Ce ×6 at 0.8268 0.1732 0.2500; neighbours 12 Ce at 3.42–4.92 Å, 4 Mg at 3.44–3.56 Å
Mg ×2 at 0.3333 0.6667 0.2500; neighbours 12 Ce at 3.44–3.56 Å
Volume 124.0 Å³ per formula unit, formation energy 0.018 eV/atom

Mg5Ce
Space group R32 (No. 155), 18 atoms in the conventional cell
Cell: a = 5.640 Å, c = 16.893 Å
Ce ×3 at 0.6667 0.3333 0.8333; neighbours 12 Mg at 3.26–3.38 Å
Mg ×9 at 0.6644 0.0000 0.0000; neighbours 10 Mg at 3.25–3.43 Å, 2 Ce at 3.38 Å
Mg ×6 at 0.0000 0.0000 0.8366; neighbours 3 Ce at 3.26 Å, 9 Mg at 3.26–3.43 Å
Volume 155.1 Å³ per formula unit, formation energy 0.035 eV/atom